Crystal structure (computed, machine-learned potential, ±5 kJ/mol per atom)

Mg14TiSi
Space group P-6m2 (No. 187), 16 atoms in the conventional cell
Cell: a = 6.267 Å, c = 10.013 Å
Mg ×3 at 0.0067 0.5033 0.0000
Mg ×3 at 0.9956 0.4978 0.5000
Mg ×6 at 0.1600 0.8400 0.2534
Mg ×2 at 0.6667 0.3333 0.2442
Ti ×1 at 0.0000 0.0000 0.0000
Si ×1 at 0.0000 0.0000 0.5000
Volume 340.6 Å³ per formula unit, formation energy 85 kJ/mol